# Relaxed crystal structures (computed, ±0.05 eV per atom)

Nd3Ni3Bi4
Space group I-43d (No. 220), 40 atoms in the conventional cell
Cell: a = 9.702 Å
Nd ×12 at 0.3750 0.0000 0.2500; neighbours 4 Ni at 2.97 Å, 8 Bi at 3.29–3.43 Å, 8 Nd at 4.54 Å
Ni ×12 at 0.3750 0.5000 0.7500; neighbours 4 Bi at 2.69 Å, 4 Nd at 2.97 Å
Bi ×16 at 0.5767 0.5767 0.5767; neighbours 3 Ni at 2.69 Å, 6 Nd at 3.29–3.43 Å, 3 Bi at 3.68 Å
Volume 228.3 Å³ per formula unit, formation energy -7.67 eV per formula unit
Same arrangement of atoms: Ce3Pt3Bi4

CeSe2
Space group P-6m2 (No. 187), 12 atoms in the conventional cell
Cell: a = 4.034 Å, c = 24.853 Å
Ce ×1 at 0.3333 0.6667 0.5000; neighbours 6 Se at 2.87 Å
Ce ×1 at 0.0000 0.0000 0.0000; neighbours 6 Se at 2.87 Å
Ce ×2 at 0.0000 0.0000 0.2505; neighbours 6 Se at 2.87 Å
Se ×2 at 0.0000 0.0000 0.4323; neighbours 3 Ce at 2.87 Å
Se ×2 at 0.6667 0.3333 0.3179; neighbours 3 Ce at 2.87 Å
Se ×2 at 0.6667 0.3333 0.1827; neighbours 3 Ce at 2.87 Å
Se ×2 at 0.3333 0.6667 0.0677; neighbours 3 Ce at 2.87 Å
Volume 87.6 Å³ per formula unit, formation energy -4.34 eV per formula unit

TmZn2
Space group Imma (No. 74), 12 atoms in the conventional cell
Cell: a = 4.421 Å, b = 6.946 Å, c = 7.534 Å
Tm ×4 at 0.0000 0.7500 0.5299; neighbours 12 Zn at 3.03–3.17 Å, 6 Tm at 3.50–4.42 Å
Zn ×8 at 0.5000 0.9585 0.3342; neighbours 4 Zn at 2.55–2.90 Å, 6 Tm at 3.03–3.17 Å
Volume 57.8 Å³ per formula unit, formation energy -1.17 eV per formula unit

Dy7Co4InGe12
Space group P4/m (No. 83), 24 atoms in the conventional cell
Cell: a = 10.276 Å, c = 4.165 Å
Dy ×4 at 0.8269 0.8224 0.5000; neighbours 7 Ge at 2.92–3.04 Å, 2 Co at 3.02 Å, 2 In at 3.29 Å, 6 Dy at 3.60–4.17 Å
Dy ×2 at 0.0000 0.5000 0.5000; neighbours 10 Ge at 3.03–3.24 Å, 4 Co at 3.32 Å, 6 Dy at 3.76–4.17 Å
Dy ×1 at 0.5000 0.5000 0.0000; neighbours 12 Ge at 2.97–3.16 Å, 4 Co at 3.10 Å, 2 Dy at 4.17 Å
In ×1 at 0.0000 0.0000 0.0000; neighbours 4 Ge at 2.94 Å, 8 Dy at 3.29 Å
Co ×4 at 0.2225 0.6183 0.0000; neighbours 5 Ge at 2.32–2.42 Å, 5 Dy at 3.02–3.32 Å
Ge ×4 at 0.3876 0.7864 0.0000; neighbours 2 Co at 2.37–2.42 Å, 1 Ge at 2.56 Å, 5 Dy at 3.03–3.24 Å
Ge ×4 at 0.7142 0.9863 0.0000; neighbours 1 Co at 2.36 Å, 1 Ge at 2.56 Å, 6 Dy at 2.92–3.04 Å, 1 In at 2.94 Å
Ge ×4 at 0.5646 0.6950 0.5000; neighbours 2 Co at 2.32 Å, 4 Dy at 2.97–3.20 Å
Volume 439.8 Å³ per formula unit, formation energy -18.36 eV per formula unit
Same arrangement of atoms: Ho7Co4InGe12

LiBa3As2O8
Space group P1 (No. 1), 14 atoms in the conventional cell
Cell: a = 5.473 Å, b = 6.156 Å, c = 7.646 Å, α = 78.45 °, β = 69.33 °, γ = 68.95 °
Ba ×1 at 0.2235 0.1966 0.3785; neighbours 8 O at 2.57–3.27 Å
Ba ×1 at 0.8321 0.7455 0.6346; neighbours 7 O at 2.52–2.97 Å
Ba ×1 at 0.9459 0.1074 0.9729; neighbours 9 O at 2.63–3.54 Å
Li ×1 at 0.3085 0.6098 0.0297; neighbours 4 O at 1.90–2.04 Å
As ×1 at 0.4547 0.3911 0.7490; neighbours 4 O at 1.72–1.94 Å
As ×1 at 0.5963 0.6214 0.2246; neighbours 4 O at 1.68–1.71 Å
O ×1 at 0.3733 0.2957 0.9916; neighbours 1 As at 1.78 Å, 1 Li at 1.90 Å, 3 Ba at 2.78–3.01 Å
O ×1 at 0.6822 0.6341 0.9899; neighbours 1 As at 1.68 Å, 1 Li at 2.01 Å, 2 Ba at 2.57–3.05 Å
O ×1 at 0.7830 0.1552 0.6784; neighbours 1 As at 1.84 Å, 3 Ba at 2.52–2.73 Å
O ×1 at 0.2297 0.3190 0.6787; neighbours 1 As at 1.72 Å, 3 Ba at 2.57–2.79 Å
O ×1 at 0.2627 0.7186 0.7874; neighbours 1 Li at 1.91 Å, 1 As at 1.94 Å, 3 Ba at 2.72–2.97 Å
O ×1 at 0.6785 0.8199 0.2960; neighbours 1 As at 1.68 Å, 3 Ba at 2.70–2.99 Å
O ×1 at 0.2468 0.6893 0.2912; neighbours 1 As at 1.71 Å, 1 Li at 2.04 Å, 4 Ba at 2.79–3.54 Å
O ×1 at 0.7369 0.3422 0.2976; neighbours 1 As at 1.68 Å, 3 Ba at 2.74–3.07 Å
Volume 224.1 Å³ per formula unit, formation energy -33.26 eV per formula unit

Li9V5Si2O16
Space group P-1 (No. 2), 32 atoms in the conventional cell
Cell: a = 4.977 Å, b = 5.009 Å, c = 11.061 Å, α = 80.73 °, β = 85.61 °, γ = 80.41 °
Li ×2 at 0.7433 0.9257 0.5596; neighbours 6 O at 2.00–2.29 Å
Li ×2 at 0.2366 0.8157 0.6746; neighbours 6 O at 2.00–2.30 Å
Li ×2 at 0.7450 0.6846 0.8060; neighbours 6 O at 2.00–2.28 Å
Li ×2 at 0.2515 0.5636 0.9399; neighbours 6 O at 2.07–2.34 Å
Li ×1 at 0.5000 0.5000 0.5000; neighbours 6 O at 2.00–2.07 Å
V ×2 at 0.4974 0.2575 0.7393; neighbours 6 O at 1.93–2.04 Å
V ×2 at 0.9971 0.1271 0.8696; neighbours 6 O at 1.99–2.07 Å
V ×1 at 0.5000 0.0000 0.0000; neighbours 6 O at 2.00 Å
Si ×2 at 0.9962 0.3789 0.6166; neighbours 6 O at 1.78–1.83 Å
O ×2 at 0.6615 0.5599 0.6522; neighbours 1 Si at 1.81 Å, 1 V at 1.93 Å, 4 Li at 2.00–2.30 Å
O ×2 at 0.3324 0.1814 0.5992; neighbours 1 Si at 1.81 Å, 1 V at 1.93 Å, 4 Li at 2.00–2.28 Å
O ×2 at 0.3712 0.9241 0.8440; neighbours 3 V at 1.99–2.03 Å, 3 Li at 2.09–2.21 Å
O ×2 at 0.8828 0.0744 0.7017; neighbours 1 Si at 1.81 Å, 2 V at 2.03–2.05 Å, 3 Li at 2.04–2.28 Å
O ×2 at 0.1078 0.4562 0.7594; neighbours 1 Si at 1.83 Å, 2 V at 2.01–2.04 Å, 3 Li at 2.05–2.34 Å
O ×2 at 0.8738 0.7955 0.9680; neighbours 3 V at 1.99–2.07 Å, 3 Li at 2.07–2.13 Å
O ×2 at 0.6254 0.3315 0.8996; neighbours 3 V at 1.99–2.04 Å, 3 Li at 2.05–2.09 Å
O ×2 at 0.0999 0.6795 0.5275; neighbours 2 Si at 1.78 Å, 4 Li at 2.03–2.29 Å
Volume 268.0 Å³ per formula unit, formation energy -83.31 eV per formula unit